Crystal structures of Cs2CeO3 (calculated, ±0.9 kcal/mol)

1) P2_1, 155.0 Å³ per formula unit, relative energy 13.6 kcal/mol; a = 6.668 Å, b = 14.119 Å, c = 7.378 Å, β = 116.8 °
   Cs: 7 O at 2.91–3.90 Å
   Ce: 4 O at 2.02–2.19 Å
   O: 1 to 2 Ce at 2.02–2.19 Å, 4 to 5 Cs at 2.91–3.90 Å
2) Cmce, 154.8 Å³ per formula unit, relative energy 13.6 kcal/mol; a = 6.662 Å, b = 13.178 Å, c = 14.109 Å
   Cs: 7 O at 2.91–3.86 Å
   Ce: 4 O at 2.02–2.19 Å
   O: 1 to 2 Ce at 2.02–2.19 Å, 4 to 5 Cs at 2.91–3.86 Å
3) C2/c, 154.4 Å³ per formula unit, relative energy 13.4 kcal/mol; a = 6.701 Å, b = 13.032 Å, c = 14.167 Å, β = 93.0 °
   Cs: 7 O at 2.92–3.86 Å
   Ce: 4 O at 2.02–2.20 Å
   O: 1 to 2 Ce at 2.02–2.20 Å, 4 to 5 Cs at 2.92–3.86 Å
4) Cmc2_1, 140.1 Å³ per formula unit, relative energy 0.0 kcal/mol; a = 11.467 Å, b = 7.601 Å, c = 6.429 Å
   Cs: 6 O at 2.94–3.29 Å
   Ce: 5 O at 2.02–2.25 Å
   O: 1 to 2 Ce at 2.02–2.25 Å, 4 Cs at 2.94–3.29 Å